## Relaxed crystal structures (computed, ±5 kJ/mol per atom)

### Nd2Ti2O7
Space group Fd-3m (No. 227), 88 atoms in the conventional cell, origin choice 2
Cell: a = 10.241 Å
Nd ×16 at 0.2500 0.5000 0.7500; neighbours 8 O at 2.22–2.54 Å
Ti ×16 at 0.7500 0.5000 0.7500; neighbours 6 O at 1.97 Å
O ×48 at 0.8257 0.1250 0.1250; neighbours 2 Ti at 1.97 Å, 2 Nd at 2.54 Å
O ×8 at 0.3750 0.3750 0.8750; neighbours 4 Nd at 2.22 Å
Volume 134.2 Å³ per formula unit, formation energy -3819 kJ/mol

### ZnVPO5
Space group P-1 (No. 2), 16 atoms in the conventional cell
Cell: a = 5.202 Å, b = 5.446 Å, c = 7.060 Å, α = 107.06 °, β = 107.24 °, γ = 97.46 °
V ×1 at 0.5000 0.5000 0.5000; neighbours 6 O at 1.90–2.10 Å
V ×1 at 0.5000 0.5000 0.0000; neighbours 6 O at 1.91–2.09 Å
Zn ×2 at 0.2408 0.8699 0.2456; neighbours 5 O at 1.89–2.17 Å
P ×2 at 0.8274 0.1251 0.2438; neighbours 4 O at 1.53–1.55 Å
O ×2 at 0.5985 0.4218 0.7530; neighbours 1 Zn at 1.89 Å, 2 V at 1.90 Å
O ×2 at 0.7500 0.2456 0.0709; neighbours 1 P at 1.53 Å, 1 V at 2.09 Å, 1 Zn at 2.15 Å
O ×2 at 0.6300 0.1607 0.3693; neighbours 1 P at 1.54 Å, 1 V at 2.10 Å, 1 Zn at 2.16 Å
O ×2 at 0.8678 0.7667 0.6105; neighbours 1 P at 1.53 Å, 1 V at 2.03 Å, 1 Zn at 2.17 Å
O ×2 at 0.1799 0.1717 0.8540; neighbours 1 P at 1.55 Å, 1 V at 2.04 Å, 1 Zn at 2.05 Å
Volume 88.7 Å³ per formula unit, formation energy -1867 kJ/mol

### CeEu2ZrO6
Space group Fm-3m (No. 225), 40 atoms in the conventional cell
Cell: a = 8.500 Å
Ce ×4 at 0.0000 0.5000 0.5000; neighbours 6 O at 2.19 Å
Eu ×8 at 0.7500 0.2500 0.7500; neighbours 12 O at 3.01 Å
Zr ×4 at 0.5000 0.0000 0.0000; neighbours 6 O at 2.06 Å
O ×24 at 0.7572 0.0000 0.5000; neighbours 1 Zr at 2.06 Å, 1 Ce at 2.19 Å, 4 Eu at 3.01 Å
Volume 153.5 Å³ per formula unit, formation energy -3320 kJ/mol

### TiRuTe
Space group F-43m (No. 216), 12 atoms in the conventional cell
Cell: a = 6.076 Å
Ti ×4 at 0.7500 0.7500 0.2500; neighbours 4 Ru at 2.63 Å, 6 Te at 3.04 Å
Te ×4 at 0.2500 0.7500 0.2500; neighbours 4 Ru at 2.63 Å, 6 Ti at 3.04 Å
Ru ×4 at 0.0000 0.0000 0.0000; neighbours 4 Te at 2.63 Å, 4 Ti at 2.63 Å
Volume 56.1 Å³ per formula unit, formation energy -182 kJ/mol

### C5N4
Space group R3c (No. 161), 54 atoms in the conventional cell
Cell: a = 8.849 Å, c = 11.440 Å
C ×18 at 0.3110 0.4986 0.1236; neighbours 1 N at 1.15 Å, 1 C at 1.48 Å
C ×6 at 0.3333 0.6667 0.2961; neighbours 1 N at 1.15 Å, 1 C at 1.48 Å
C ×6 at 0.3333 0.6667 0.6664; neighbours 4 C at 1.48 Å
N ×18 at 0.2932 0.3673 0.0912; neighbours 1 C at 1.15 Å
N ×6 at 0.3333 0.6667 0.8967; neighbours 1 C at 1.15 Å
Volume 129.3 Å³ per formula unit, formation energy 610 kJ/mol

### BaSc2O4
Space group C2/c (No. 15), 84 atoms in the conventional cell
Cell: a = 9.810 Å, b = 5.776 Å, c = 20.492 Å, β = 90.22 °
Ba ×8 at 0.1652 0.1170 0.6386; neighbours 11 O at 2.65–3.45 Å
Ba ×4 at 0.5000 0.1170 0.7500; neighbours 12 O at 2.70–3.20 Å
Sc ×8 at 0.1642 0.1252 0.9464; neighbours 6 O at 2.08–2.19 Å
Sc ×8 at 0.4972 0.1235 0.5696; neighbours 6 O at 2.02–2.60 Å
Sc ×8 at 0.1683 0.1184 0.8050; neighbours 6 O at 2.01–2.21 Å
O ×8 at 0.3298 0.1577 0.8760; neighbours 3 Sc at 2.04–2.19 Å, 3 Ba at 2.67–3.14 Å
O ×4 at 0.5000 0.5837 0.7500; neighbours 2 Sc at 2.01 Å, 4 Ba at 2.70–3.08 Å
O ×4 at 0.5000 0.5000 0.0000; neighbours 4 Sc at 2.08–2.60 Å, 2 Ba at 3.33 Å
O ×8 at 0.7363 0.8778 0.7488; neighbours 2 Sc at 2.01 Å, 4 Ba at 2.70–2.99 Å
O ×8 at 0.5677 0.8456 0.8762; neighbours 3 Sc at 2.05–2.20 Å, 3 Ba at 2.65–3.09 Å
O ×8 at 0.6524 0.9497 0.9970; neighbours 4 Sc at 2.14–2.24 Å, 1 Ba at 3.45 Å
O ×8 at 0.3921 0.6362 0.1200; neighbours 3 Sc at 2.02–2.21 Å, 3 Ba at 2.67–3.20 Å
Volume 96.8 Å³ per formula unit, formation energy -2510 kJ/mol

### Fe5C2
Space group C2/c (No. 15), 28 atoms in the conventional cell
Cell: a = 11.440 Å, b = 4.538 Å, c = 5.019 Å, β = 97.80 °
Fe ×8 at 0.0965 0.0854 0.4175; neighbours 3 C at 1.97–2.60 Å, 12 Fe at 2.51–2.75 Å
Fe ×8 at 0.2840 0.9129 0.6901; neighbours 3 C at 1.98–2.20 Å, 11 Fe at 2.45–2.75 Å
Fe ×4 at 0.5000 0.0748 0.2500; neighbours 4 C at 2.03 Å, 10 Fe at 2.45–2.65 Å
C ×8 at 0.3871 0.8090 0.4182; neighbours 8 Fe at 1.97–2.60 Å
Volume 64.5 Å³ per formula unit, formation energy 74 kJ/mol

### K2CuBr3
Space group Pnma (No. 62), 24 atoms in the conventional cell
Cell: a = 12.472 Å, b = 4.279 Å, c = 13.109 Å
K ×4 at 0.1762 0.7500 0.9846; neighbours 7 Br at 3.29–3.35 Å
K ×4 at 0.5127 0.7500 0.1771; neighbours 7 Br at 3.24–3.35 Å
Cu ×4 at 0.7451 0.2500 0.3027; neighbours 4 Br at 2.45–2.51 Å
Br ×4 at 0.7230 0.2500 0.7066; neighbours 2 Cu at 2.51 Å, 4 K at 3.31–3.35 Å
Br ×4 at 0.4427 0.7500 0.6382; neighbours 1 Cu at 2.47 Å, 5 K at 3.28–3.33 Å
Br ×4 at 0.6309 0.7500 0.9480; neighbours 1 Cu at 2.45 Å, 5 K at 3.24–3.35 Å
Volume 174.9 Å³ per formula unit, formation energy -875 kJ/mol


## Relaxed crystal structures (±3 kJ/mol per atom)

### KLaZr4O12
Space group Amm2 (No. 38), 36 atoms in the conventional cell
Cell: a = 8.438 Å, b = 8.491 Å, c = 7.795 Å
K ×2 at 0.5000 0.0000 0.9782; neighbours 12 O at 2.67–3.52 Å
La ×2 at 0.0000 0.0000 0.5406; neighbours 10 O at 2.49–3.04 Å
Zr ×8 at 0.7342 0.7721 0.2510; neighbours 6 O at 1.97–2.34 Å
O ×8 at 0.7914 0.2041 0.5042; neighbours 2 Zr at 2.04–2.07 Å, 1 La at 2.49 Å, 1 K at 3.52 Å
O ×4 at 0.7397 0.0000 0.2048; neighbours 2 Zr at 1.97 Å, 1 K at 2.69 Å
O ×4 at 0.7744 0.0000 0.7727; neighbours 2 Zr at 2.34 Å, 1 La at 2.63 Å, 1 K at 2.82 Å
O ×4 at 0.5000 0.2373 0.7542; neighbours 2 Zr at 2.00 Å, 2 K at 2.67–3.10 Å
O ×4 at 0.0000 0.7564 0.2543; neighbours 2 Zr at 2.25 Å, 2 La at 2.74–3.04 Å
Volume 279.2 Å³ per formula unit, formation energy -4943 kJ/mol

### Cs2Hg3S4
Space group Ibam (No. 72), 36 atoms in the conventional cell
Cell: a = 6.204 Å, b = 11.540 Å, c = 14.270 Å
Cs ×8 at 0.7409 0.6201 0.0000; neighbours 8 S at 3.50–3.80 Å
Hg ×4 at 0.0000 0.5000 0.2500; neighbours 4 S at 2.58 Å
Hg ×8 at 0.5000 0.6590 0.2500; neighbours 4 S at 2.35–3.18 Å
S ×16 at 0.2209 0.6325 0.1410; neighbours 3 Hg at 2.35–3.18 Å, 4 Cs at 3.50–3.80 Å
Volume 255.4 Å³ per formula unit, formation energy -656 kJ/mol